Crystal structure (computed, ±0.03 eV/atom)

### LiSr4Sm2Ta2O12
Space group P1 (No. 1), 21 atoms in the conventional cell
Cell: a = 5.906 Å, b = 5.988 Å, c = 8.340 Å, α = 89.49 °, β = 87.33 °, γ = 89.86 °
Sr ×1 at 0.9625 0.4318 0.7138; neighbours 8 O at 2.47–3.13 Å
Sr ×1 at 0.0112 0.5453 0.2601; neighbours 8 O at 2.50–2.98 Å
Sr ×1 at 0.4978 0.9557 0.7574; neighbours 8 O at 2.46–3.16 Å
Sr ×1 at 0.4942 0.0412 0.2473; neighbours 8 O at 2.51–3.08 Å
Li ×1 at 0.1648 0.6014 0.9307; neighbours 4 O at 1.81–2.03 Å
Sm ×1 at 0.9919 0.9902 0.5005; neighbours 6 O at 2.29–2.39 Å
Sm ×1 at 0.5502 0.5010 0.0080; neighbours 6 O at 2.32–2.57 Å
Ta ×1 at 0.0075 0.0160 0.0005; neighbours 6 O at 1.94–2.06 Å
Ta ×1 at 0.4828 0.4979 0.5054; neighbours 6 O at 1.97–2.03 Å
O ×1 at 0.0893 0.0397 0.7642; neighbours 1 Ta at 2.01 Å, 1 Sm at 2.32 Å, 2 Sr at 2.46–2.50 Å
O ×1 at 0.9129 0.9669 0.2321; neighbours 1 Ta at 2.01 Å, 1 Sm at 2.31 Å, 2 Sr at 2.51–2.60 Å
O ×1 at 0.3730 0.5413 0.7349; neighbours 1 Ta at 2.01 Å, 1 Li at 2.03 Å, 2 Sr at 2.53–2.60 Å, 1 Sm at 2.56 Å
O ×1 at 0.5969 0.4581 0.2820; neighbours 1 Ta at 1.97 Å, 1 Sm at 2.33 Å, 2 Sr at 2.50–2.59 Å
O ×1 at 0.8772 0.7078 0.9466; neighbours 1 Li at 1.81 Å, 1 Ta at 2.06 Å, 1 Sm at 2.33 Å, 3 Sr at 2.59–3.16 Å
O ×1 at 0.1677 0.2982 0.0401; neighbours 1 Ta at 1.98 Å, 1 Li at 2.03 Å, 3 Sr at 2.51–3.13 Å, 1 Sm at 2.57 Å
O ×1 at 0.6734 0.2282 0.5601; neighbours 1 Ta at 2.03 Å, 1 Sm at 2.39 Å, 3 Sr at 2.50–3.08 Å
O ×1 at 0.2979 0.7647 0.4420; neighbours 1 Ta at 2.01 Å, 1 Sm at 2.29 Å, 3 Sr at 2.55–3.16 Å
O ×1 at 0.7173 0.1543 0.9611; neighbours 1 Ta at 1.94 Å, 1 Sm at 2.32 Å, 3 Sr at 2.50–2.96 Å
O ×1 at 0.2926 0.8321 0.0365; neighbours 1 Li at 1.83 Å, 1 Ta at 2.04 Å, 1 Sm at 2.50 Å, 3 Sr at 2.51–2.98 Å
O ×1 at 0.7506 0.6936 0.5458; neighbours 1 Ta at 2.01 Å, 1 Sm at 2.30 Å, 3 Sr at 2.47–2.92 Å
O ×1 at 0.2135 0.3077 0.4605; neighbours 1 Ta at 2.01 Å, 1 Sm at 2.32 Å, 3 Sr at 2.53–2.87 Å
Volume 294.6 Å³ per formula unit, formation energy -3.215 eV/atom